Crystal structure (computed, machine-learned potential, ±0.05 eV per atom)

Mn5V2H4O12
Space group C2/m (No. 12), 46 atoms in the conventional cell
Cell: a = 9.560 Å, b = 9.528 Å, c = 5.367 Å, β = 98.06 °
Mn ×4 at 0.5000 0.3183 0.0000; neighbours 6 O at 2.09–2.24 Å
Mn ×2 at 0.0000 0.0000 0.5000; neighbours 6 O at 2.14–2.24 Å
Mn ×4 at 0.5000 0.1526 0.5000; neighbours 6 O at 2.12–2.24 Å
V ×4 at 0.6895 0.0000 0.0523; neighbours 4 O at 1.72–1.75 Å
H ×8 at 0.2067 0.1721 0.3491; neighbours 1 O at 0.97 Å
O ×8 at 0.3673 0.1455 0.1225; neighbours 1 V at 1.72 Å, 2 Mn at 2.23 Å
O ×8 at 0.6075 0.6752 0.3660; neighbours 1 H at 0.97 Å, 3 Mn at 2.09–2.14 Å
O ×4 at 0.8744 0.0000 0.1153; neighbours 1 V at 1.75 Å, 3 Mn at 2.24 Å
O ×4 at 0.6240 0.0000 0.3357; neighbours 1 V at 1.72 Å, 2 Mn at 2.14 Å
Volume 242.0 Å³ per formula unit, formation energy -45.99 eV per formula unit